Crystal structures (computed, from a machine-learned potential, ±0.07 eV per atom)

### CePu4
Space group R-3m (No. 166), 15 atoms in the conventional cell
Cell: a = 3.349 Å, c = 40.954 Å
Ce ×3 at 0.0000 0.0000 0.5000; neighbours 6 Ce at 3.35 Å, 12 Pu at 3.39–4.77 Å
Pu ×6 at 0.3333 0.6667 0.7653; neighbours 9 Pu at 3.32–3.35 Å, 6 Ce at 3.39–4.77 Å
Pu ×6 at 0.0000 0.0000 0.6995; neighbours 12 Pu at 3.31–3.35 Å
Volume 132.6 Å³ per formula unit, formation energy 0.08 eV per formula unit

---

### Pr2H16S3O20
Space group C2/c (No. 15), 164 atoms in the conventional cell
Cell: a = 13.588 Å, b = 6.848 Å, c = 18.273 Å, β = 103.08 °
Pr ×8 at 0.6705 0.4714 0.8945; neighbours 9 O at 2.39–3.35 Å
H ×8 at 0.5068 0.7967 0.8387; neighbours 1 O at 0.97 Å
H ×8 at 0.9471 0.1055 0.8491; neighbours 1 O at 0.98 Å
H ×8 at 0.7319 0.4711 0.7445; neighbours 1 O at 0.98 Å
H ×8 at 0.8348 0.5247 0.8004; neighbours 1 O at 0.97 Å
H ×8 at 0.8650 0.6393 0.9852; neighbours 1 O at 0.97 Å
H ×8 at 0.8854 0.4149 0.9940; neighbours 1 O at 0.97 Å
H ×8 at 0.5046 0.1741 0.8948; neighbours 1 O at 0.98 Å
H ×8 at 0.9859 0.8214 0.9552; neighbours 1 O at 0.97 Å
S ×4 at 0.5000 0.1679 0.7500; neighbours 4 O at 1.47 Å
S ×8 at 0.7121 0.5349 0.0887; neighbours 4 O at 1.46–1.50 Å
O ×8 at 0.5144 0.6628 0.8570; neighbours 2 H at 0.97 Å, 1 Pr at 2.45 Å
O ×8 at 0.7645 0.4903 0.7973; neighbours 2 H at 0.97 Å, 1 Pr at 2.41 Å
O ×8 at 0.8512 0.5148 0.9595; neighbours 2 H at 0.97 Å, 1 Pr at 2.49 Å
O ×8 at 0.5391 0.2572 0.9365; neighbours 2 H at 0.97 Å, 1 Pr at 2.56 Å
O ×8 at 0.5853 0.2911 0.7868; neighbours 1 S at 1.47 Å, 1 Pr at 2.39 Å
O ×8 at 0.9687 0.5449 0.8072; neighbours 1 S at 1.48 Å
O ×8 at 0.6373 0.5904 0.0180; neighbours 1 S at 1.50 Å, 1 Pr at 2.53 Å
O ×8 at 0.7522 0.3429 0.0747; neighbours 1 S at 1.47 Å, 2 Pr at 2.41–3.35 Å
O ×8 at 0.7941 0.6790 0.1031; neighbours 1 S at 1.47 Å, 1 Pr at 2.44 Å
O ×8 at 0.6611 0.5299 0.1507; neighbours 1 S at 1.46 Å
Volume 414.0 Å³ per formula unit, formation energy −68.27 eV per formula unit

---

Crystal structures (±0.05 eV/atom)

KFeH7As3O13
Space group Pc (No. 7), 50 atoms in the conventional cell
Cell: a = 4.694 Å, b = 8.643 Å, c = 14.165 Å, β = 104.36 °
K ×2 at 0.6322 0.9949 0.4874; neighbours 9 O at 2.71–3.54 Å
Fe ×2 at 0.4984 0.7764 0.2489; neighbours 6 O at 1.98–2.03 Å
As ×2 at 0.0035 0.0364 0.2512; neighbours 4 O at 1.66–1.72 Å
As ×2 at 0.1045 0.6517 0.3979; neighbours 4 O at 1.66–1.73 Å
As ×2 at 0.8961 0.3455 0.6020; neighbours 4 O at 1.66–1.71 Å
H ×2 at 0.6850 0.2321 0.1932; neighbours 1 O at 0.99 Å
H ×2 at 0.3264 0.7730 0.8134; neighbours 1 O at 0.99 Å
H ×2 at 0.9378 0.6824 0.5328; neighbours 1 O at 0.98 Å
H ×2 at 0.0742 0.3373 0.4688; neighbours 1 O at 1.00 Å
H ×2 at 0.6371 0.4207 0.2922; neighbours 1 O at 0.98 Å
H ×2 at 0.3580 0.5841 0.7126; neighbours 1 O at 0.98 Å
H ×2 at 0.5431 0.5079 0.5181; neighbours 1 O at 1.03 Å
O ×2 at 0.7920 0.6163 0.3128; neighbours 1 As at 1.68 Å, 1 Fe at 2.00 Å
O ×2 at 0.2077 0.3881 0.6833; neighbours 1 As at 1.66 Å, 1 Fe at 2.03 Å
O ×2 at 0.0286 0.7527 0.4946; neighbours 1 H at 0.98 Å, 1 As at 1.73 Å, 2 K at 2.79–3.54 Å
O ×2 at 0.9553 0.2644 0.4983; neighbours 1 H at 1.00 Å, 1 As at 1.71 Å, 1 K at 2.76 Å
O ×2 at 0.5003 0.3460 0.2533; neighbours 2 H at 0.98 Å
O ×2 at 0.3345 0.7763 0.3647; neighbours 1 As at 1.67 Å, 1 Fe at 1.98 Å, 1 K at 2.71 Å
O ×2 at 0.6568 0.2233 0.6301; neighbours 1 As at 1.66 Å, 1 Fe at 2.00 Å, 1 K at 2.81 Å
O ×2 at 0.7817 0.9447 0.3075; neighbours 1 As at 1.66 Å, 1 Fe at 2.01 Å, 1 K at 2.84 Å
O ×2 at 0.2023 0.0610 0.6893; neighbours 1 As at 1.66 Å, 1 Fe at 2.01 Å, 1 K at 3.45 Å
O ×2 at 0.2614 0.4848 0.4400; neighbours 1 As at 1.66 Å
O ×2 at 0.7373 0.5222 0.5700; neighbours 1 H at 1.03 Å, 1 As at 1.71 Å
O ×2 at 0.8076 0.1610 0.1648; neighbours 1 H at 0.99 Å, 1 As at 1.72 Å, 1 K at 2.79 Å
O ×2 at 0.2177 0.8521 0.8415; neighbours 1 H at 0.99 Å, 1 As at 1.71 Å, 1 K at 2.80 Å
Volume 278.4 Å³ per formula unit, formation energy -1.431 eV/atom

---

Pm2CoCu
Space group Fm-3m (No. 225), 16 atoms in the conventional cell
Cell: a = 6.925 Å
Pm ×8 at 0.7500 0.7500 0.7500; neighbours 4 Cu at 3.00 Å, 4 Co at 3.00 Å, 18 Pm at 3.46–4.90 Å
Co ×4 at 0.0000 0.0000 0.0000; neighbours 8 Pm at 3.00 Å
Cu ×4 at 0.0000 0.0000 0.5000; neighbours 8 Pm at 3.00 Å
Volume 83.0 Å³ per formula unit, formation energy -0.151 eV/atom

---

CaPbI4
Space group P2_1/c (No. 14), 24 atoms in the conventional cell
Cell: a = 9.724 Å, b = 7.364 Å, c = 14.393 Å, β = 95.19 °
Ca ×4 at 0.1206 0.0366 0.3768; neighbours 6 I at 3.08–3.16 Å
Pb ×4 at 0.3146 0.2752 0.1487; neighbours 5 I at 3.00–3.29 Å
I ×4 at 0.0107 0.1541 0.1758; neighbours 2 Ca at 3.11–3.16 Å, 1 Pb at 3.14 Å
I ×4 at 0.1753 0.6436 0.0696; neighbours 2 Ca at 3.08–3.15 Å, 1 Pb at 3.20 Å
I ×4 at 0.3079 0.3603 0.4518; neighbours 1 Pb at 3.00 Å, 1 Ca at 3.13 Å
I ×4 at 0.3769 0.9129 0.2796; neighbours 1 Ca at 3.10 Å, 2 Pb at 3.25–3.29 Å
Volume 256.6 Å³ per formula unit, formation energy -1.150 eV/atom

---

RbVP2O8
Space group P2_1/c (No. 14), 48 atoms in the conventional cell
Cell: a = 4.665 Å, b = 8.985 Å, c = 16.107 Å, β = 93.62 °
Rb ×4 at 0.3826 0.3540 0.0867; neighbours 9 O at 2.79–3.46 Å
V ×4 at 0.4033 0.4269 0.3387; neighbours 6 O at 1.58–2.22 Å
P ×4 at 0.0788 0.7863 0.5956; neighbours 4 O at 1.47–1.62 Å
P ×4 at 0.1454 0.1056 0.2566; neighbours 4 O at 1.50–1.60 Å
O ×4 at 0.9065 0.4445 0.6945; neighbours 1 P at 1.52 Å, 1 V at 1.90 Å
O ×4 at 0.8379 0.6711 0.5857; neighbours 1 P at 1.53 Å, 1 V at 1.92 Å, 1 Rb at 3.33 Å
O ×4 at 0.5963 0.5004 0.2449; neighbours 1 P at 1.53 Å, 1 V at 1.92 Å, 1 Rb at 2.98 Å
O ×4 at 0.7909 0.7675 0.2540; neighbours 1 P at 1.50 Å, 1 V at 2.22 Å, 1 Rb at 2.85 Å
O ×4 at 0.5525 0.9686 0.9074; neighbours 1 V at 1.58 Å, 1 Rb at 2.92 Å
O ×4 at 0.3326 0.7291 0.6516; neighbours 1 P at 1.53 Å, 1 V at 1.87 Å
O ×4 at 0.9552 0.5803 0.1510; neighbours 2 P at 1.60–1.62 Å, 2 Rb at 3.07–3.46 Å
O ×4 at 0.8410 0.3526 0.9834; neighbours 1 P at 1.47 Å, 3 Rb at 2.79–3.03 Å
Volume 168.4 Å³ per formula unit, formation energy -2.495 eV/atom